# Ternary oxides from GeO2 and oxides of group 3 (calculated, from a machine-learned potential, ±0.13 eV)

Sc: reaction Sc2O3 + GeO2 ⟶ Sc2GeO5; reaction energy per formula unit formed -0.24 eV; change in volume 16.3 %. Y: reaction Y2O3 + GeO2 ⟶ Y2GeO5; reaction energy per formula unit formed -0.64 eV; change in volume 4.8 %. La: reaction La2O3 + GeO2 ⟶ La2GeO5; reaction energy per formula unit formed -1.22 eV; change in volume 10.7 %.

---

# Ternary oxides from Bi2O3 and oxides of the 5d metals (±4 kcal/mol)

{"element": "Hf", "reaction": "2 HfO2 + Bi2O3 -> Bi2Hf2O7", "energy per formula unit of product (kcal/mol)": "5", "change in volume (%)": "7.0"}
{"element": "Os", "reaction": "2 OsO2 + Bi2O3 -> Bi2Os2O7", "energy per formula unit of product (kcal/mol)": "4", "change in volume (%)": "−5.0"}
{"element": "Ir", "reaction": "2 IrO2 + Bi2O3 -> Bi2Ir2O7", "energy per formula unit of product (kcal/mol)": "−3", "change in volume (%)": "−5.9"}
{"element": "Pt", "reaction": "2 PtO2 + Bi2O3 -> Bi2Pt2O7", "energy per formula unit of product (kcal/mol)": "−11", "change in volume (%)": "−3.8"}

---

# Ternary oxides from Bi2O3 and oxides of group 14 (±13 kJ/mol)

| element | reaction | energy per formula unit of product (kJ/mol) |
| --- | --- | --- |
| C | CO2 + Bi2O3 = Bi2CO5 | -76 |
| Si | SiO2 + Bi2O3 = Bi2SiO5 | -24 |
| Ge | GeO2 + Bi2O3 = Bi2GeO5 | -24 |